Polymorphs of Re4Si7 (computed, machine-learned potential, ±7 meV/atom)

a) Cm, 149.8 Å³ per formula unit, relative energy 71 meV/atom
   Re: 8 to 10 Si at 2.39–3.26 Å, 4 Re at 3.03–3.24 Å
   Si: 1 to 5 Si at 2.37–2.65 Å, 4 to 5 Re at 2.39–3.26 Å
b) P-4m2, 151.9 Å³ per formula unit, relative energy 175 meV/atom
   Re: 7 to 10 Si at 2.41–2.84 Å, 4 Re at 3.14 Å
   Si: 4 to 5 Re at 2.41–2.84 Å, 0 to 5 Si at 2.59–2.64 Å
c) Cm, 149.5 Å³ per formula unit, relative energy 0 meV/atom
   Re: 8 to 10 Si at 2.39–3.03 Å, 4 Re at 2.98–3.19 Å
   Si: 4 to 5 Re at 2.39–3.03 Å, 2 to 5 Si at 2.53–2.66 Å